Crystal structures of K2MgNd2S4O16 (calculated, ±16 kJ/mol)

a) P1, 424.3 Å³ per formula unit, energy above the lowest 3.9 kJ/mol; a = 5.110 Å, b = 9.244 Å, c = 9.309 Å, α = 75.4 °, β = 85.7 °, γ = 88.3 °
   K: 6 to 7 O at 2.68–3.42 Å
   Nd: 9 O at 2.30–2.80 Å
   Mg: 2 O at 2.20–2.47 Å
   S: 4 O at 1.45–1.50 Å
   O: 1 S at 1.45–1.50 Å, 0 to 2 Nd at 2.30–2.80 Å, 0 to 2 K at 2.68–3.42 Å, 0 to 1 Mg at 2.20–2.47 Å

b) P1, 401.3 Å³ per formula unit, energy above the lowest 0.0 kJ/mol; a = 5.761 Å, b = 6.970 Å, c = 10.364 Å, α = 84.8 °, β = 75.6 °, γ = 89.0 °
   K: 8 to 9 O at 2.61–3.47 Å
   Nd: 6 to 8 O at 2.34–2.70 Å
   Mg: 3 O at 2.02–2.24 Å
   S: 4 O at 1.46–1.52 Å
   O: 1 S at 1.46–1.52 Å, 0 to 1 Mg at 2.02–2.24 Å, 0 to 2 K at 2.61–3.47 Å, 0 to 1 Nd at 2.34–2.70 Å

c) P1, 355.0 Å³ per formula unit, energy above the lowest 29.1 kJ/mol; a = 5.214 Å, b = 7.000 Å, c = 9.891 Å, α = 80.3 °, β = 88.6 °, γ = 86.1 °
   K: 9 O at 2.61–3.42 Å
   Nd: 8 to 9 O at 2.36–3.15 Å
   Mg: 4 O at 2.13–2.34 Å
   S: 4 O at 1.44–1.50 Å
   O: 1 S at 1.44–1.50 Å, 1 to 2 Nd at 2.36–3.15 Å, 0 to 2 K at 2.61–3.42 Å, 0 to 1 Mg at 2.13–2.34 Å